## Solid-state reactions, energies at 0 K (computed, from a machine-learned potential)

Ga2O3 + 3 Er2O3 = 2 Er3GaO6
Formation energies (kJ/mol): Ga2O3 -1098.8; Er2O3 -1899.4; Er3GaO6 -3425.8.
ΔE = 2×(-3425.8) − 1×(-1098.8) − 3×(-1899.4) ≈ -55 ± 30 kJ/mol

3 GeO2 + La2O3 = La2Ge3O9
Formation energies (kJ/mol): GeO2 -580; La2O3 -1792; La2Ge3O9 -3698.
ΔE = 1×(-3698) − 3×(-580) − 1×(-1792) = -166 ± 20 kJ/mol

3 CuO + BaO = BaCu3O4
Formation energies (kJ/mol): CuO -155.3; BaO -552.8; BaCu3O4 -1046.7.
ΔE = 1×(-1046.7) − 3×(-155.3) − 1×(-552.8) ≈ -28 ± 13 kJ/mol

4 MgO + 11 CuO = Mg4Cu11O15
Formation energies (kJ/mol): MgO -603.70; CuO -155.27; Mg4Cu11O15 -4039.39.
ΔE = 1×(-4039.39) − 4×(-603.70) − 11×(-155.27) ≈ 83 ± 50 kJ/mol

3 TlI + 2 CdI2 = Tl3Cd2I7
Formation energies (kJ/mol): TlI -123; CdI2 -206; Tl3Cd2I7 -796.
ΔE = 1×(-796) − 3×(-123) − 2×(-206) = -15 ± 8 kJ/mol

In2O3 + 3 ZnO = Zn3In2O6
Formation energies (kJ/mol): In2O3 -928.7; ZnO -352.3; Zn3In2O6 -1944.0.
ΔE = 1×(-1944.0) − 1×(-928.7) − 3×(-352.3) ≈ 42 ± 18 kJ/mol


2 SnS2 + 3 K2S -> K6Sn2S7   -336 ± 30 kJ/mol
BaS + 4 Ag2S -> Ag8BaS5   -31 ± 30 kJ/mol
2 CuO + CdO -> CdCu2O3   17 ± 10 kJ/mol


2 BaS + ZrS2 ⟶ Ba2ZrS4   -46 ± 15 kJ/mol
SbF3 + 2 TlF ⟶ Tl2SbF5   -48 ± 6 kJ/mol
2 SiO2 + MnO ⟶ MnSi2O5   25 ± 13 kJ/mol
CdSe + 4 ZnSe ⟶ Zn4CdSe5   7 ± 30 kJ/mol
2 BaTe + MnTe ⟶ Ba2MnTe3   -15 ± 17 kJ/mol
7 Li3N + 5 NH3 ⟶ 3 Li7H5N4   -764 ± 130 kJ/mol
V2O5 + 2 K2O ⟶ K4V2O7   -738 ± 20 kJ/mol
3 Li2S + FeS ⟶ Li6FeS4   16 ± 20 kJ/mol
Ta2O5 + EuO ⟶ EuTa2O6   -187 ± 14 kJ/mol
UO3 + 2 SrO ⟶ Sr2UO5   -232 ± 13 kJ/mol